## Crystal structures of PmDy3 (calculated, machine-learned potential, ±7 meV/atom)

A) P6_3/mmc, 124.9 Å³ per formula unit, relative energy 0 meV/atom
   Pm: 12 Dy at 3.51–3.56 Å
   Dy: 8 Dy at 3.50–3.58 Å, 4 Pm at 3.51–3.56 Å

B) Pm-3m, 123.5 Å³ per formula unit, relative energy 16 meV/atom
   Pm: 12 Dy at 3.52 Å
   Dy: 8 Dy at 3.52 Å, 4 Pm at 3.52 Å

C) I4/mmm, 123.4 Å³ per formula unit, relative energy 16 meV/atom
   Pm: 12 Dy at 3.52 Å
   Dy: 4 Pm at 3.52 Å, 8 Dy at 3.52 Å
   Dy: 8 Dy at 3.52 Å, 4 Pm at 3.52 Å

* * *

## Crystal structures of PmEr3 (±3 kJ/mol)

1) I4/mmm, 121.9 Å³ per formula unit, relative energy 9.1 kJ/mol
   Pm: 12 Er at 3.50 Å, 4 Pm at 4.96 Å
   Er: 8 Er at 3.50 Å, 4 Pm at 3.50 Å
   Er: 8 Er at 3.50 Å, 4 Pm at 3.51 Å
2) Pm-3m, 122.0 Å³ per formula unit, relative energy 9.3 kJ/mol
   Pm: 12 Er at 3.51 Å, 6 Pm at 4.96 Å
   Er: 8 Er at 3.51 Å, 4 Pm at 3.51 Å
3) P6_3/mmc, 123.1 Å³ per formula unit, relative energy 0.0 kJ/mol
   Pm: 12 Er at 3.49–3.55 Å
   Er: 8 Er at 3.48–3.57 Å, 4 Pm at 3.49–3.55 Å

* * *

## Crystal structures of PmPu3

a) I4/mmm, 110.5 Å³ per formula unit, relative energy 0.0 kJ/mol
   Pm: 14 Pu at 3.39–4.80 Å, 4 Pm at 4.80 Å
   Pu: 8 Pu at 3.39 Å, 4 Pm at 3.39 Å
   Pu: 6 Pm at 3.39–4.80 Å, 8 Pu at 3.39 Å
b) P6_3/mmc, 112.3 Å³ per formula unit, relative energy 5.3 kJ/mol
   Pm: 12 Pu at 3.42 Å, 6 Pm at 4.82 Å
   Pu: 8 Pu at 3.35–3.49 Å, 4 Pm at 3.42 Å

* * *

## Crystal structures of PmRh3 (±7 meV/atom)

a) P6_3/mmc, 66.6 Å³ per formula unit, energy above the lowest 37 meV/atom; a = 5.791 Å, c = 4.588 Å
   Pm (0.667, 0.333, 0.250): 12 Rh at 2.90 Å, 8 Pm at 4.05–4.59 Å
   Rh (0.312, 0.156, 0.750): 8 Rh at 2.71–3.08 Å, 4 Pm at 2.90 Å

b) Pm-3m, 65.6 Å³ per formula unit, energy above the lowest 0 meV/atom; a = 4.032 Å
   Pm (0.000, 0.000, 0.000): 12 Rh at 2.85 Å, 6 Pm at 4.03 Å
   Rh (0.000, 0.500, 0.500): 8 Rh at 2.85 Å, 4 Pm at 2.85 Å